Relaxed crystal structures (computed, ±0.03 eV per atom)

### CuIn3Se5
Space group P1 (No. 1), 9 atoms in the conventional cell
Cell: a = 5.703 Å, b = 7.014 Å, c = 7.030 Å, α = 80.27 °, β = 66.16 °, γ = 66.24 °
In ×1 at 0.8110 0.8133 0.5854; neighbours 4 Se at 2.55–2.65 Å
In ×1 at 0.6255 0.5940 0.2030; neighbours 4 Se at 2.54–2.64 Å
In ×1 at 0.4018 0.3802 0.8049; neighbours 4 Se at 2.55–2.64 Å
Cu ×1 at 0.9673 0.0148 0.0059; neighbours 4 Se at 2.41–2.52 Å
Se ×1 at 0.0655 0.2703 0.1269; neighbours 1 Cu at 2.44 Å, 2 In at 2.54 Å
Se ×1 at 0.8935 0.1088 0.6821; neighbours 1 Cu at 2.42 Å, 2 In at 2.55 Å
Se ×1 at 0.6130 0.9330 0.2992; neighbours 1 Cu at 2.41 Å, 2 In at 2.55 Å
Se ×1 at 0.4272 0.7155 0.9044; neighbours 1 Cu at 2.52 Å, 3 In at 2.64 Å
Se ×1 at 0.2452 0.4701 0.4881; neighbours 3 In at 2.60–2.63 Å
Volume 235.4 Å³ per formula unit, formation energy -5.68 eV per formula unit

---

### Cu9In11Se20
Space group I-4 (No. 82), 80 atoms in the conventional cell
Cell: a = 13.037 Å, c = 11.710 Å
In ×2 at 0.5000 0.0000 0.2500; neighbours 4 Se at 2.93 Å
In ×8 at 0.4050 0.6940 0.2488; neighbours 4 Se at 2.57–2.59 Å
In ×8 at 0.7076 0.1037 0.9921; neighbours 4 Se at 2.57–2.60 Å
In ×2 at 0.0000 0.0000 0.5000; neighbours 4 Se at 2.60 Å
In ×2 at 0.0000 0.5000 0.2500; neighbours 4 Se at 2.60 Å
Cu ×8 at 0.7981 0.8963 0.7492; neighbours 4 Se at 2.43–2.45 Å
Cu ×8 at 0.5977 0.7924 0.9889; neighbours 4 Se at 2.42–2.45 Å
Cu ×2 at 0.5000 0.5000 0.5000; neighbours 4 Se at 2.45 Å
Se ×8 at 0.3577 0.5355 0.3694; neighbours 2 Cu at 2.43–2.45 Å, 2 In at 2.58 Å
Se ×8 at 0.6545 0.4378 0.8783; neighbours 2 Cu at 2.42–2.45 Å, 2 In at 2.58 Å
Se ×8 at 0.7469 0.7535 0.8706; neighbours 2 Cu at 2.44 Å, 2 In at 2.59 Å
Se ×8 at 0.9517 0.3420 0.3735; neighbours 2 Cu at 2.42 Å, 2 In at 2.60 Å
Se ×8 at 0.8326 0.5638 0.5988; neighbours 1 Cu at 2.45 Å, 3 In at 2.57–2.93 Å
Volume 995.1 Å³ per formula unit, formation energy -21.91 eV per formula unit